## Relaxed crystal structures (computed, from a machine-learned potential, ±0.03 eV per atom)

RbHgSbSe3
Space group P2_1/c (No. 14), 24 atoms in the conventional cell
Cell: a = 7.677 Å, b = 11.234 Å, c = 8.812 Å, β = 106.68 °
Rb ×4 at 0.5141 0.2392 0.3804; neighbours 8 Se at 3.43–3.83 Å
Hg ×4 at 0.0928 0.2506 0.5232; neighbours 4 Se at 2.61–2.76 Å
Sb ×4 at 0.9405 0.5007 0.7342; neighbours 3 Se at 2.59–2.61 Å
Se ×4 at 0.2747 0.4495 0.5440; neighbours 1 Sb at 2.59 Å, 1 Hg at 2.61 Å, 3 Rb at 3.54–3.83 Å
Se ×4 at 0.2767 0.0517 0.5960; neighbours 1 Sb at 2.60 Å, 1 Hg at 2.62 Å, 3 Rb at 3.54–3.65 Å
Se ×4 at 0.8702 0.2273 0.2180; neighbours 1 Sb at 2.61 Å, 2 Hg at 2.75 Å, 2 Rb at 3.43 Å
Volume 182.0 Å³ per formula unit, formation energy −3.77 eV per formula unit

---

Mg4Ta2O9
Space group P-3c1 (No. 165), 30 atoms in the conventional cell
Cell: a = 5.140 Å, c = 13.986 Å
Mg ×4 at 0.3333 0.6667 0.0163; neighbours 6 O at 2.06–2.14 Å
Mg ×4 at 0.3333 0.6667 0.8089; neighbours 6 O at 2.02–2.19 Å
Ta ×4 at 0.0000 0.0000 0.3574; neighbours 6 O at 1.90–2.11 Å
O ×6 at 0.2884 0.2884 0.7500; neighbours 2 Mg at 2.02 Å, 2 Ta at 2.11 Å
O ×12 at 0.6819 0.6531 0.5846; neighbours 1 Ta at 1.90 Å, 3 Mg at 2.06–2.19 Å
Volume 160.0 Å³ per formula unit, formation energy −47.48 eV per formula unit